Relaxed crystal structures (calculated, ±0.05 eV/atom)

### Rb5V3O10
Space group P4_12_12 (No. 92), 72 atoms in the conventional cell
Cell: a = 8.366 Å, c = 19.295 Å
Rb ×8 at 0.4765 0.0136 0.1351
Rb ×8 at 0.0010 0.0267 0.1132
Rb ×4 at 0.7598 0.7598 0.0000
V ×8 at 0.2308 0.2340 0.2677
V ×4 at 0.3131 0.3131 0.0000
O ×8 at 0.0692 0.3297 0.2369
O ×8 at 0.2437 0.2280 0.0712
O ×8 at 0.2311 0.2452 0.3552
O ×8 at 0.2186 0.0224 0.2412
O ×8 at 0.4037 0.3078 0.2373
Volume 337.6 Å³ per formula unit, formation energy -2.421 eV/atom

---

### Na3LiY3CP3O15F2
Space group P-43m (No. 215), 112 atoms in the conventional cell
Cell: a = 11.074 Å
Na ×12 at 0.8348 0.8348 0.5090
Li ×4 at 0.2972 0.2972 0.2972
Y ×6 at 0.1870 0.5000 0.5000
Y ×6 at 0.0000 0.0000 0.2458
P ×12 at 0.9845 0.6853 0.3147
C ×4 at 0.3810 0.6190 0.3810
O ×12 at 0.6453 0.8562 0.3547
O ×24 at 0.0003 0.1810 0.3454
O ×12 at 0.3854 0.9201 0.3854
O ×12 at 0.3348 0.3348 0.5236
F ×4 at 0.1173 0.1173 0.1173
F ×4 at 0.1115 0.1115 0.8885
Volume 339.5 Å³ per formula unit, formation energy -3.078 eV/atom

---

### CuH5C5NCl
Space group P2_1/c (No. 14), 52 atoms in the conventional cell
Cell: a = 6.678 Å, b = 7.392 Å, c = 13.449 Å, β = 110.00 °
Cu ×4 at 0.5327 0.8607 0.0910
H ×4 at 0.0522 0.8086 0.9604
H ×4 at 0.4167 0.7828 0.7393
H ×4 at 0.2126 0.6288 0.6523
H ×4 at 0.6068 0.0268 0.4161
H ×4 at 0.8056 0.9400 0.6006
C ×4 at 0.1078 0.5664 0.8907
C ×4 at 0.0591 0.4058 0.2069
C ×4 at 0.3220 0.7405 0.6601
C ×4 at 0.1467 0.8138 0.4707
C ×4 at 0.3059 0.6534 0.0736
N ×4 at 0.8019 0.8901 0.2135
Cl ×4 at 0.3711 0.1635 0.0561
Volume 156.0 Å³ per formula unit, formation energy -0.029 eV/atom

---

### Sm2B4O9
Space group P-1 (No. 2), 30 atoms in the conventional cell
Cell: a = 6.198 Å, b = 6.494 Å, c = 7.539 Å, α = 102.24 °, β = 96.98 °, γ = 102.63 °
Sm ×2 at 0.1132 0.3219 0.6415
Sm ×2 at 0.4548 0.9074 0.7165
B ×2 at 0.0053 0.8496 0.8131
B ×2 at 0.2709 0.6653 0.0191
B ×2 at 0.3735 0.6432 0.3459
B ×2 at 0.3380 0.3226 0.0740
O ×2 at 0.0650 0.9490 0.6777
O ×2 at 0.1406 0.7177 0.8604
O ×2 at 0.2273 0.4318 0.9618
O ×2 at 0.2222 0.5934 0.4735
O ×2 at 0.2386 0.7356 0.2087
O ×2 at 0.1856 0.1368 0.1175
O ×2 at 0.4238 0.1841 0.5595
O ×2 at 0.4945 0.2154 0.9826
O ×2 at 0.5413 0.5357 0.7493
Volume 142.4 Å³ per formula unit, formation energy -3.199 eV/atom

* * *

Relaxed crystal structures (±0.04 eV/atom)

### Cs4PbO4
Space group P2_1/c (No. 14), 36 atoms in the conventional cell
Cell: a = 11.769 Å, b = 7.294 Å, c = 11.634 Å, β = 111.38 °
Cs ×4 at 0.5652 0.5797 0.2078
Cs ×4 at 0.1261 0.6756 0.6076
Cs ×4 at 0.0800 0.1853 0.7114
Cs ×4 at 0.6591 0.1123 0.0745
Pb ×4 at 0.7386 0.6233 0.9889
O ×4 at 0.2924 0.5133 0.1759
O ×4 at 0.8567 0.6580 0.5065
O ×4 at 0.8184 0.4590 0.1439
O ×4 at 0.5719 0.7690 0.4753
Volume 232.5 Å³ per formula unit, formation energy -1.429 eV/atom

### Ce2ThS5
Space group Pnma (No. 62), 32 atoms in the conventional cell
Cell: a = 11.970 Å, b = 8.242 Å, c = 7.525 Å
Ce ×8 at 0.1768 0.0009 0.0239
Th ×4 at 0.0095 0.2500 0.5753
S ×8 at 0.9016 0.4572 0.3350
S ×4 at 0.1876 0.2500 0.3301
S ×4 at 0.0014 0.2500 0.9588
S ×4 at 0.7827 0.2500 0.6972
Volume 185.6 Å³ per formula unit, formation energy -2.429 eV/atom

### Sr8MnFe7O20
Space group Cm (No. 8), 288 atoms in the conventional cell
Cell: a = 15.727 Å, b = 31.110 Å, c = 10.996 Å, β = 134.35 °
Sr: neighbours 9 O at 2.43–3.25 Å
Mn: neighbours 4 O at 1.85–1.97 Å
Fe: neighbours 4 to 6 O at 1.85–2.21 Å
O: neighbours 0 to 2 Fe at 1.85–2.21 Å, 2 to 4 Sr at 2.43–3.25 Å, 0 to 2 Mn at 1.85–1.97 Å
Volume 480.9 Å³ per formula unit, formation energy -2.448 eV/atom